Relaxed crystal structure (calculated, ±0.7 kcal/mol per atom)

Ca2SiCl2O3
Space group I4/m (No. 87), 64 atoms in the conventional cell
Cell: a = 10.661 Å, c = 9.309 Å
Ca ×16 at 0.4202 0.7521 0.7653; neighbours 4 O at 2.30–2.63 Å, 5 Cl at 2.78–3.50 Å
Si ×8 at 0.3118 0.6030 0.5000; neighbours 4 O at 1.60–1.65 Å
Cl ×4 at 0.5000 0.0000 0.2500; neighbours 4 Ca at 2.78 Å
Cl ×8 at 0.2421 0.5809 0.0000; neighbours 6 Ca at 2.78–3.50 Å
Cl ×4 at 0.0000 0.0000 0.7115; neighbours 4 Ca at 2.83 Å
O ×16 at 0.1366 0.2499 0.1514; neighbours 1 Si at 1.60 Å, 3 Ca at 2.30–2.54 Å
O ×8 at 0.0504 0.8273 0.0000; neighbours 2 Si at 1.64 Å, 2 Ca at 2.63 Å
Volume 132.2 Å³ per formula unit, formation energy -586 kcal/mol